## Relaxed crystal structures (computed, from a machine-learned potential, ±0.07 eV per atom)

MnTi3P6O24
Space group P1 (No. 1), 34 atoms in the conventional cell
Cell: a = 8.356 Å, b = 8.418 Å, c = 8.626 Å, α = 61.15 °, β = 61.35 °, γ = 60.37 °
Ti ×1 at 0.8596 0.8589 0.4111; neighbours 6 O at 1.87–1.97 Å
Ti ×1 at 0.6306 0.6460 0.0809; neighbours 6 O at 1.86–2.03 Å
Ti ×1 at 0.3579 0.3601 0.9333; neighbours 6 O at 1.86–2.03 Å
Mn ×1 at 0.1531 0.1438 0.5615; neighbours 6 O at 1.81–1.97 Å
P ×1 at 0.2497 0.9725 0.2430; neighbours 4 O at 1.51–1.54 Å
P ×1 at 0.9610 0.5277 0.2545; neighbours 4 O at 1.52 Å
P ×1 at 0.5303 0.2498 0.2538; neighbours 4 O at 1.51–1.54 Å
P ×1 at 0.4595 0.7650 0.7470; neighbours 4 O at 1.51–1.54 Å
P ×1 at 0.0286 0.4716 0.7454; neighbours 4 O at 1.49–1.61 Å
P ×1 at 0.7580 0.0212 0.7539; neighbours 4 O at 1.49–1.61 Å
O ×1 at 0.7546 0.8483 0.9270; neighbours 1 P at 1.50 Å, 1 Ti at 1.99 Å
O ×1 at 0.4901 0.7698 0.9051; neighbours 1 P at 1.53 Å, 1 Ti at 1.93 Å
O ×1 at 0.0936 0.9114 0.2685; neighbours 1 P at 1.51 Å, 1 Ti at 1.89 Å
O ×1 at 0.8500 0.4913 0.9112; neighbours 1 P at 1.50 Å, 1 Ti at 2.03 Å
O ×1 at 0.4425 0.8034 0.2266; neighbours 1 P at 1.53 Å, 1 Ti at 1.86 Å
O ×1 at 0.2025 0.0126 0.4189; neighbours 1 P at 1.54 Å, 1 Mn at 1.81 Å
O ×1 at 0.9085 0.7251 0.2625; neighbours 1 P at 1.52 Å, 1 Ti at 1.87 Å
O ×1 at 0.7963 0.5216 0.2296; neighbours 1 P at 1.52 Å, 1 Ti at 1.91 Å
O ×1 at 0.5205 0.4518 0.2102; neighbours 1 P at 1.52 Å, 1 Ti at 1.87 Å
O ×1 at 0.6208 0.8053 0.5659; neighbours 1 P at 1.51 Å, 1 Ti at 1.93 Å
O ×1 at 0.2606 0.9156 0.7287; neighbours 1 P at 1.54 Å, 1 Mn at 1.85 Å
O ×1 at 0.0017 0.6171 0.5635; neighbours 1 P at 1.49 Å, 1 Ti at 1.95 Å
O ×1 at 0.9958 0.3709 0.4359; neighbours 1 P at 1.53 Å, 1 Mn at 1.85 Å
O ×1 at 0.7261 0.1038 0.2719; neighbours 1 P at 1.51 Å, 1 Ti at 1.89 Å
O ×1 at 0.3699 0.2080 0.4415; neighbours 1 P at 1.54 Å, 1 Mn at 1.81 Å
O ×1 at 0.4539 0.5665 0.7939; neighbours 1 P at 1.54 Å, 1 Ti at 1.88 Å
O ×1 at 0.2136 0.4450 0.7621; neighbours 1 P at 1.52 Å, 1 Ti at 2.00 Å
O ×1 at 0.0867 0.2576 0.7470; neighbours 1 P at 1.61 Å, 1 Mn at 1.97 Å
O ×1 at 0.8135 0.9817 0.5809; neighbours 1 P at 1.49 Å, 1 Ti at 1.97 Å
O ×1 at 0.5869 0.2066 0.7670; neighbours 1 P at 1.52 Å, 1 Ti at 2.03 Å
O ×1 at 0.1441 0.4995 0.0863; neighbours 1 P at 1.53 Å, 1 Ti at 1.86 Å
O ×1 at 0.9144 0.0868 0.7437; neighbours 1 P at 1.61 Å, 1 Mn at 1.97 Å
O ×1 at 0.5009 0.2378 0.0999; neighbours 1 P at 1.52 Å, 1 Ti at 1.89 Å
O ×1 at 0.2643 0.1458 0.0679; neighbours 1 P at 1.52 Å, 1 Ti at 1.93 Å
Volume 438.3 Å³ per formula unit, formation energy -83.80 eV per formula unit

---

HoU3
Space group I4/mmm (No. 139), 8 atoms in the conventional cell
Cell: a = 4.559 Å, c = 9.163 Å
Ho ×2 at 0.0000 0.0000 0.0000; neighbours 14 U at 3.22–4.58 Å, 4 Ho at 4.56 Å
U ×4 at 0.5000 0.0000 0.7500; neighbours 14 U at 3.22–4.58 Å, 4 Ho at 3.23 Å
U ×2 at 0.5000 0.5000 0.0000; neighbours 6 Ho at 3.22–4.58 Å, 12 U at 3.23–4.56 Å
Volume 95.2 Å³ per formula unit, formation energy 1.36 eV per formula unit

---

Ni5Cl6
Space group P-1 (No. 2), 11 atoms in the conventional cell
Cell: a = 5.834 Å, b = 6.365 Å, c = 6.484 Å, α = 91.55 °, β = 107.71 °, γ = 114.36 °
Ni ×1 at 0.0000 0.0000 0.0000; neighbours 6 Cl at 2.40–2.43 Å
Ni ×2 at 0.3117 0.6517 0.0042; neighbours 4 Cl at 2.33–2.40 Å
Ni ×2 at 0.1626 0.8351 0.4942; neighbours 4 Cl at 2.28–2.42 Å
Cl ×2 at 0.6162 0.0286 0.7566; neighbours 4 Ni at 2.33–2.42 Å
Cl ×2 at 0.2399 0.2993 0.8185; neighbours 4 Ni at 2.33–2.43 Å
Cl ×2 at 0.9606 0.6964 0.7453; neighbours 3 Ni at 2.28–2.40 Å
Volume 205.7 Å³ per formula unit, formation energy -6.33 eV per formula unit

---

Ba3CoO5
Space group I4/mcm (No. 140), 36 atoms in the conventional cell
Cell: a = 7.239 Å, c = 11.586 Å
Ba ×4 at 0.5000 0.5000 0.7500; neighbours 10 O at 2.90–3.00 Å
Ba ×8 at 0.6746 0.1746 0.0000; neighbours 8 O at 2.63–2.91 Å
Co ×4 at 0.5000 0.0000 0.7500; neighbours 4 O at 1.79 Å
O ×4 at 0.5000 0.5000 0.5000; neighbours 6 Ba at 2.67–2.90 Å
O ×16 at 0.6391 0.1391 0.6561; neighbours 1 Co at 1.79 Å, 5 Ba at 2.63–3.00 Å
Volume 151.8 Å³ per formula unit, formation energy -21.75 eV per formula unit
Same arrangement of atoms: Cs3CoCl5, Rb3MnH5, K3BeF5, K3MnH5